# Crystal structures (calculated, machine-learned potential, ±1.2 kcal/mol per atom)

### CsSn
Space group I4_1/acd (No. 142), 64 atoms in the conventional cell
Cell: a = 11.950 Å, c = 19.602 Å
Cs ×16; neighbours 6 Sn at 3.92–4.07 Å, 9 Cs at 4.00–5.83 Å
Cs ×16; neighbours 8 Sn at 3.99–4.01 Å, 10 Cs at 4.08–5.97 Å
Sn ×32; neighbours 3 Sn at 2.94 Å, 7 Cs at 3.92–4.07 Å
Volume 87.5 Å³ per formula unit, formation energy -18 kcal/mol

### Cs3SnTe3
Space group C2/c (No. 15), 56 atoms in the conventional cell
Cell: a = 17.359 Å, b = 14.257 Å, c = 10.214 Å, β = 97.05 °
Cs ×4; neighbours 6 Te at 3.70–3.95 Å, 9 Cs at 4.22–5.95 Å, 2 Sn at 4.35 Å
Cs ×4; neighbours 6 Te at 3.73–3.86 Å, 11 Cs at 4.21–6.03 Å, 2 Sn at 4.60 Å
Cs ×8; neighbours 7 Te at 3.85–4.09 Å, 8 Cs at 4.21–6.03 Å, 1 Sn at 4.35 Å
Cs ×8; neighbours 6 Te at 3.75–4.19 Å, 8 Cs at 4.21–5.60 Å, 2 Sn at 4.33–4.35 Å
Sn ×8; neighbours 3 Te at 2.72–2.75 Å, 1 Sn at 2.85 Å, 5 Cs at 4.33–4.60 Å
Te ×8; neighbours 1 Sn at 2.75 Å, 6 Cs at 3.82–3.96 Å
Te ×8; neighbours 1 Sn at 2.72 Å, 6 Cs at 3.73–4.04 Å
Te ×8; neighbours 1 Sn at 2.75 Å, 7 Cs at 3.70–4.19 Å
Volume 313.6 Å³ per formula unit, formation energy -170 kcal/mol

### Cs4Sn2Te7
Space group C2/c (No. 15), 52 atoms in the conventional cell
Cell: a = 16.420 Å, b = 7.759 Å, c = 18.824 Å, β = 105.38 °
Cs ×8; neighbours 8 Te at 3.80–4.17 Å, 2 Sn at 4.28–4.75 Å, 8 Cs at 4.75–5.79 Å
Cs ×8; neighbours 8 Te at 3.82–4.04 Å, 3 Sn at 4.33–4.61 Å, 8 Cs at 4.75–6.03 Å
Sn ×8; neighbours 4 Te at 2.68–2.81 Å, 5 Cs at 4.28–4.75 Å
Te ×8; neighbours 1 Sn at 2.68 Å, 5 Cs at 3.80–3.97 Å
Te ×8; neighbours 1 Sn at 2.69 Å, 5 Cs at 3.82–4.04 Å
Te ×8; neighbours 1 Te at 2.72 Å, 1 Sn at 2.80 Å, 4 Cs at 3.91–4.07 Å
Te ×4; neighbours 2 Sn at 2.81 Å, 4 Cs at 4.01–4.17 Å
Volume 578.1 Å³ per formula unit, formation energy -243 kcal/mol

### Cs2SnTe4
Space group Pnma (No. 62), 28 atoms in the conventional cell
Cell: a = 12.484 Å, b = 11.743 Å, c = 7.748 Å
Cs ×8; neighbours 9 Te at 3.82–4.15 Å, 4 Cs at 4.14–4.87 Å, 2 Sn at 4.40–4.63 Å
Sn ×4; neighbours 4 Te at 2.71–2.80 Å, 4 Cs at 4.40–4.63 Å
Te ×4; neighbours 1 Sn at 2.71 Å, 6 Cs at 4.05–4.15 Å
Te ×4; neighbours 1 Sn at 2.73 Å, 4 Cs at 3.86–3.92 Å
Te ×8; neighbours 1 Sn at 2.80 Å, 1 Te at 2.81 Å, 4 Cs at 3.82–4.09 Å
Volume 284.0 Å³ per formula unit, formation energy -123 kcal/mol

### CsSr3
Space group Pm-3m (No. 221), 4 atoms in the conventional cell
Cell: a = 6.303 Å
Cs ×1; neighbours 12 Sr at 4.46 Å
Sr ×3; neighbours 4 Cs at 4.46 Å, 8 Sr at 4.46 Å
Volume 250.4 Å³ per formula unit, formation energy 14 kcal/mol

### Cs3Sr
Space group C2/m (No. 12), 16 atoms in the conventional cell
Cell: a = 17.546 Å, b = 10.161 Å, c = 8.247 Å, β = 90.02 °
Cs ×8; neighbours 8 Cs at 4.90–5.25 Å, 4 Sr at 5.00–5.08 Å
Cs ×4; neighbours 8 Cs at 4.90–5.24 Å, 4 Sr at 5.00–5.08 Å
Sr ×4; neighbours 12 Cs at 5.00–5.08 Å
Volume 367.6 Å³ per formula unit, formation energy 11 kcal/mol